Crystal structure (computed, ±0.03 eV/atom)

Na6Zn4Nb2P6S3O36
Space group Cc (No. 9), 228 atoms in the conventional cell
Cell: a = 14.984 Å, b = 8.705 Å, c = 22.008 Å, β = 92.75 °
Na ×4 at 0.3199 0.3025 0.2386; neighbours 8 O at 2.21–2.90 Å
Na ×4 at 0.1702 0.8864 0.5929; neighbours 7 O at 2.38–2.56 Å
Na ×4 at 0.4876 0.8110 0.5903; neighbours 8 O at 2.37–2.88 Å
Na ×4 at 0.4922 0.5135 0.4880; neighbours 7 O at 2.25–3.05 Å
Na ×4 at 0.5886 0.1211 0.8164; neighbours 5 O at 2.32–2.79 Å
Na ×4 at 0.3668 0.9119 0.1690; neighbours 6 O at 2.28–2.98 Å
Nb ×4 at 0.6797 0.0053 0.9733; neighbours 6 O at 1.89–2.04 Å
Nb ×4 at 0.3278 0.9889 0.3228; neighbours 6 O at 1.92–2.04 Å
Zn ×4 at 0.5052 0.4682 0.3481; neighbours 6 O at 2.00–2.20 Å
Zn ×4 at 0.9824 0.0163 0.6629; neighbours 4 O at 1.93–2.05 Å
Zn ×4 at 0.6613 0.0190 0.6840; neighbours 6 O at 2.01–2.14 Å
Zn ×4 at 0.3440 0.0204 0.0174; neighbours 5 O at 1.96–2.19 Å
P ×4 at 0.4971 0.1737 0.2497; neighbours 4 O at 1.49–1.62 Å
P ×4 at 0.1393 0.1148 0.2451; neighbours 4 O at 1.50–1.60 Å
P ×4 at 0.8202 0.1436 0.5898; neighbours 4 O at 1.51–1.59 Å
P ×4 at 0.3416 0.7224 0.9183; neighbours 4 O at 1.48–1.59 Å
P ×4 at 0.1852 0.1383 0.9297; neighbours 4 O at 1.48–1.58 Å
P ×4 at 0.4801 0.1636 0.9233; neighbours 4 O at 1.48–1.58 Å
S ×4 at 0.8474 0.1340 0.2520; neighbours 4 O at 1.45–1.50 Å
S ×4 at 0.6700 0.7194 0.5818; neighbours 4 O at 1.45–1.50 Å
S ×4 at 0.5300 0.1517 0.5706; neighbours 4 O at 1.44–1.50 Å
O ×4 at 0.5254 0.2662 0.3044; neighbours 1 P at 1.49 Å, 1 Zn at 2.03 Å
O ×4 at 0.8835 0.0115 0.2908; neighbours 1 S at 1.45 Å, 1 Zn at 2.20 Å, 1 Na at 2.33 Å
O ×4 at 0.5734 0.6094 0.2945; neighbours 1 P at 1.50 Å, 1 Zn at 2.02 Å, 1 Na at 2.40 Å
O ×4 at 0.4685 0.7282 0.6940; neighbours 1 P at 1.54 Å, 1 Zn at 1.98 Å, 2 Na at 2.42–2.49 Å
O ×4 at 0.1037 0.9544 0.6850; neighbours 1 P at 1.53 Å, 1 Zn at 1.93 Å, 1 Na at 2.38 Å
O ×4 at 0.3977 0.3546 0.6958; neighbours 1 S at 1.48 Å, 1 Zn at 2.05 Å, 1 Na at 2.43 Å
O ×4 at 0.6414 0.8306 0.6265; neighbours 1 S at 1.46 Å, 1 Zn at 2.08 Å, 1 Na at 2.41 Å
O ×4 at 0.5846 0.1598 0.6272; neighbours 1 S at 1.46 Å, 1 Zn at 2.06 Å, 1 Na at 2.49 Å
O ×4 at 0.7727 0.0952 0.6455; neighbours 1 P at 1.51 Å, 1 Zn at 2.02 Å, 1 Na at 2.31 Å
O ×4 at 0.6916 0.1956 0.0251; neighbours 1 S at 1.50 Å, 1 Nb at 2.02 Å
O ×4 at 0.7632 0.9105 0.0310; neighbours 1 P at 1.59 Å, 1 Nb at 1.93 Å
O ×4 at 0.5773 0.9488 0.0272; neighbours 1 S at 1.50 Å, 1 Nb at 2.04 Å, 1 Na at 2.88 Å
O ×4 at 0.3429 0.8290 0.9709; neighbours 1 P at 1.48 Å, 1 Zn at 1.96 Å
O ×4 at 0.2247 0.0954 0.9913; neighbours 1 P at 1.50 Å, 1 Zn at 1.96 Å, 1 Na at 2.42 Å
O ×4 at 0.4409 0.1476 0.9849; neighbours 1 P at 1.51 Å, 1 Zn at 1.99 Å, 2 Na at 2.42–3.05 Å
O ×4 at 0.3110 0.1886 0.3580; neighbours 1 P at 1.58 Å, 1 Nb at 1.92 Å, 1 Na at 2.82 Å
O ×4 at 0.4336 0.9499 0.3761; neighbours 1 P at 1.57 Å, 1 Nb at 1.96 Å, 1 Na at 2.79 Å
O ×4 at 0.2557 0.8862 0.3802; neighbours 1 P at 1.57 Å, 1 Nb at 1.92 Å
O ×4 at 0.4242 0.3667 0.4095; neighbours 1 P at 1.48 Å, 1 Zn at 2.06 Å, 1 Na at 2.34 Å
O ×4 at 0.4767 0.6770 0.3995; neighbours 1 P at 1.48 Å, 1 Zn at 2.19 Å, 1 Na at 2.42 Å
O ×4 at 0.1009 0.9439 0.4139; neighbours 1 P at 1.48 Å, 1 Zn at 2.00 Å, 1 Na at 2.44 Å
O ×4 at 0.5946 0.6182 0.5658; neighbours 1 S at 1.46 Å, 3 Na at 2.38–2.42 Å
O ×4 at 0.5187 0.3031 0.5456; neighbours 1 S at 1.44 Å, 2 Na at 2.25–2.56 Å
O ×4 at 0.9122 0.0684 0.5868; neighbours 1 P at 1.53 Å, 1 Zn at 1.99 Å, 2 Na at 2.39–2.58 Å
O ×4 at 0.5599 0.9559 0.7348; neighbours 1 P at 1.51 Å, 1 Zn at 2.01 Å, 1 Na at 2.32 Å
O ×4 at 0.6731 0.2210 0.7389; neighbours 1 P at 1.52 Å, 1 Zn at 2.14 Å, 2 Na at 2.21–2.34 Å
O ×4 at 0.7523 0.8868 0.7397; neighbours 1 S at 1.45 Å, 1 Zn at 2.13 Å, 1 Na at 2.89 Å
O ×4 at 0.7624 0.1021 0.9237; neighbours 1 P at 1.59 Å, 1 Nb at 1.89 Å
O ×4 at 0.6703 0.8182 0.9287; neighbours 1 P at 1.58 Å, 1 Nb at 1.90 Å
O ×4 at 0.5796 0.1029 0.9254; neighbours 1 P at 1.58 Å, 1 Nb at 1.98 Å, 1 Na at 2.41 Å
O ×4 at 0.2486 0.8683 0.1019; neighbours 1 S at 1.45 Å, 2 Na at 2.28–2.44 Å
O ×4 at 0.3282 0.1811 0.0885; neighbours 1 P at 1.53 Å, 1 Zn at 2.12 Å, 3 Na at 2.39–2.98 Å
O ×4 at 0.4452 0.9270 0.0824; neighbours 1 S at 1.48 Å, 1 Zn at 2.19 Å, 2 Na at 2.29–2.37 Å
O ×4 at 0.4048 0.0853 0.2626; neighbours 1 P at 1.62 Å, 1 Nb at 1.98 Å, 2 Na at 2.33–2.60 Å
O ×4 at 0.3608 0.7874 0.2817; neighbours 1 S at 1.50 Å, 1 Nb at 2.04 Å, 1 Na at 2.71 Å
O ×4 at 0.2274 0.0192 0.2652; neighbours 1 P at 1.60 Å, 1 Nb at 1.94 Å, 1 Na at 2.90 Å
Volume 716.8 Å³ per formula unit, formation energy -2.292 eV/atom